## Crystal structures (computed, ±0.03 eV/atom)

LiCoTiO4
Space group I2_12_12_1 (No. 24), 28 atoms in the conventional cell
Cell: a = 5.728 Å, b = 5.862 Å, c = 7.990 Å
Li ×4 at 0.0000 0.7500 0.1258; neighbours 4 O at 1.89–1.96 Å
Ti ×4 at 0.9964 0.0000 0.7500; neighbours 6 O at 1.94–1.97 Å
Co ×4 at 0.7500 0.2501 0.0000; neighbours 6 O at 1.92 Å
O ×8 at 0.7261 0.2505 0.2415; neighbours 1 Li at 1.89 Å, 1 Co at 1.93 Å, 2 Ti at 1.95–1.97 Å
O ×8 at 0.5000 0.0308 0.0077; neighbours 2 Co at 1.92 Å, 1 Ti at 1.94 Å, 1 Li at 1.96 Å
Volume 67.1 Å³ per formula unit, formation energy -2.396 eV/atom

YCrO2
Space group I4_1/amd (No. 141), 32 atoms in the conventional cell, origin choice 2
Cell: a = 6.014 Å, c = 11.509 Å
Y ×8 at 0.5000 0.0000 0.0000; neighbours 6 O at 2.32–2.34 Å
Cr ×8 at 0.0000 0.5000 0.0000; neighbours 4 O at 2.08 Å
O ×16 at 0.2215 0.2500 0.0474; neighbours 2 Cr at 2.08 Å, 3 Y at 2.32–2.34 Å
Volume 52.0 Å³ per formula unit, formation energy -2.404 eV/atom
Same arrangement of atoms: DyCrO2, YVO2, TbVO2, ErVO2

PdN3SO3
Space group P1 (No. 1), 32 atoms in the conventional cell
Cell: a = 5.936 Å, b = 7.669 Å, c = 11.754 Å, α = 78.44 °, β = 89.72 °, γ = 77.99 °
Pd ×1 at 0.7923 0.5755 0.8952; neighbours 1 N at 1.98 Å, 3 O at 2.07–2.20 Å
Pd ×1 at 0.6776 0.4775 0.3742; neighbours 1 N at 1.97 Å, 3 O at 2.03–2.14 Å
Pd ×1 at 0.2480 0.4259 0.0718; neighbours 1 N at 1.99 Å, 3 O at 2.07–2.20 Å
Pd ×1 at 0.3609 0.5334 0.5903; neighbours 1 N at 1.97 Å, 3 O at 2.02–2.16 Å
S ×1 at 0.8562 0.4825 0.6570; neighbours 3 O at 1.42–1.51 Å, 1 N at 1.68 Å
S ×1 at 0.7481 0.3530 0.1398; neighbours 3 O at 1.42–1.52 Å, 1 N at 1.68 Å
S ×1 at 0.1804 0.5235 0.3072; neighbours 3 O at 1.42–1.51 Å, 1 N at 1.69 Å
S ×1 at 0.2916 0.6497 0.8269; neighbours 3 O at 1.42–1.52 Å, 1 N at 1.68 Å
N ×1 at 0.4904 0.9220 0.2624; neighbours 1 N at 1.10 Å
N ×1 at 0.9352 0.9181 0.4363; neighbours 1 N at 1.10 Å
N ×1 at 0.4705 0.9468 0.1673; neighbours 1 N at 1.10 Å
N ×1 at 0.8774 0.0465 0.4659; neighbours 1 N at 1.10 Å
N ×1 at 0.6744 0.6112 0.7328; neighbours 1 N at 1.47 Å, 1 S at 1.68 Å, 1 Pd at 1.98 Å
N ×1 at 0.5648 0.4779 0.2168; neighbours 1 N at 1.47 Å, 1 S at 1.68 Å, 1 Pd at 1.97 Å
N ×1 at 0.3658 0.3903 0.2349; neighbours 1 N at 1.47 Å, 1 S at 1.69 Å, 1 Pd at 1.99 Å
N ×1 at 0.4743 0.5254 0.7490; neighbours 1 N at 1.47 Å, 1 S at 1.68 Å, 1 Pd at 1.97 Å
N ×1 at 0.9734 0.9349 0.9817; neighbours 1 N at 1.10 Å
N ×1 at 0.3969 0.9823 0.5556; neighbours 1 N at 1.10 Å
N ×1 at 0.0211 0.0670 0.9764; neighbours 1 N at 1.10 Å
N ×1 at 0.3756 0.1225 0.5687; neighbours 1 N at 1.10 Å
O ×1 at 0.9450 0.3014 0.7165; neighbours 1 S at 1.42 Å
O ×1 at 0.8911 0.1937 0.2055; neighbours 1 S at 1.42 Å
O ×1 at 0.0816 0.6973 0.2396; neighbours 1 S at 1.42 Å
O ×1 at 0.1486 0.8097 0.7620; neighbours 1 S at 1.42 Å
O ×1 at 0.0206 0.5974 0.6191; neighbours 1 S at 1.46 Å, 1 Pd at 2.02 Å
O ×1 at 0.5941 0.3240 0.0506; neighbours 1 S at 1.47 Å, 1 Pd at 2.07 Å
O ×1 at 0.0227 0.4057 0.3534; neighbours 1 S at 1.46 Å, 1 Pd at 2.03 Å
O ×1 at 0.4461 0.6773 0.9164; neighbours 1 S at 1.47 Å, 1 Pd at 2.07 Å
O ×1 at 0.7004 0.4940 0.5529; neighbours 1 S at 1.51 Å, 2 Pd at 2.03–2.14 Å
O ×1 at 0.8849 0.4912 0.0820; neighbours 1 S at 1.52 Å, 2 Pd at 2.12–2.20 Å
O ×1 at 0.3351 0.5317 0.4071; neighbours 1 S at 1.51 Å, 2 Pd at 2.04–2.16 Å
O ×1 at 0.1550 0.5109 0.8847; neighbours 1 S at 1.52 Å, 2 Pd at 2.12–2.20 Å
Volume 128.1 Å³ per formula unit, formation energy -0.386 eV/atom

AgF2
Space group Pbca (No. 61), 12 atoms in the conventional cell
Cell: a = 4.966 Å, b = 5.476 Å, c = 5.930 Å
Ag ×4 at 0.0000 0.0000 0.5000; neighbours 6 F at 2.07–2.55 Å
F ×8 at 0.1683 0.3153 0.6319; neighbours 3 Ag at 2.07–2.55 Å
Volume 40.3 Å³ per formula unit, formation energy -1.114 eV/atom